Relaxed crystal structures (computed, from a machine-learned potential, ±0.05 eV per atom)

### CaB8O15
Space group P2_1 (No. 4), 48 atoms in the conventional cell
Cell: a = 7.558 Å, b = 8.130 Å, c = 9.455 Å, β = 110.93 °
Ca ×2 at 0.7198 0.3880 0.2639; neighbours 9 O at 2.38–2.77 Å
B ×2 at 0.6129 0.9319 0.5216; neighbours 3 O at 1.31–1.42 Å
B ×2 at 0.4740 0.0402 0.0277; neighbours 3 O at 1.36 Å
B ×2 at 0.6667 0.0128 0.2926; neighbours 4 O at 1.44–1.50 Å
B ×2 at 0.9782 0.0609 0.4872; neighbours 3 O at 1.35 Å
B ×2 at 0.0443 0.3053 0.6636; neighbours 4 O at 1.45–1.54 Å
B ×2 at 0.3352 0.2936 0.9103; neighbours 4 O at 1.43–1.51 Å
B ×2 at 0.8176 0.8925 0.7551; neighbours 3 O at 1.37–1.39 Å
B ×2 at 0.0192 0.3280 0.9114; neighbours 3 O at 1.33–1.42 Å
O ×2 at 0.2442 0.3686 0.7544; neighbours 3 B at 1.50–1.54 Å
O ×2 at 0.9525 0.4120 0.5349; neighbours 2 B at 1.36–1.45 Å, 1 Ca at 2.54 Å
O ×2 at 0.0769 0.1391 0.6181; neighbours 2 B at 1.35–1.47 Å, 1 Ca at 2.56 Å
O ×2 at 0.5095 0.3765 0.9916; neighbours 2 B at 1.36–1.43 Å, 1 Ca at 2.50 Å
O ×2 at 0.5446 0.9614 0.3753; neighbours 2 B at 1.31–1.47 Å
O ×2 at 0.3448 0.4522 0.2247; neighbours 1 B at 1.39 Å, 1 O at 1.48 Å, 1 Ca at 2.77 Å
O ×2 at 0.5600 0.1127 0.1645; neighbours 2 B at 1.36–1.44 Å, 1 Ca at 2.56 Å
O ×2 at 0.7890 0.8690 0.6054; neighbours 2 B at 1.37 Å
O ×2 at 0.4838 0.4757 0.3800; neighbours 1 B at 1.42 Å, 1 O at 1.48 Å, 1 Ca at 2.51 Å
O ×2 at 0.8141 0.1234 0.3858; neighbours 2 B at 1.37–1.46 Å, 1 Ca at 2.42 Å
O ×2 at 0.9338 0.3048 0.7619; neighbours 2 B at 1.34–1.45 Å
O ×2 at 0.2039 0.3129 0.9893; neighbours 2 B at 1.33–1.45 Å
O ×2 at 0.0940 0.8822 0.0064; neighbours 1 B at 1.42 Å, 1 O at 1.44 Å
O ×2 at 0.0042 0.8606 0.8447; neighbours 1 B at 1.39 Å, 1 O at 1.44 Å, 1 Ca at 2.64 Å
O ×2 at 0.3705 0.1208 0.8984; neighbours 2 B at 1.36–1.44 Å, 1 Ca at 2.38 Å
Volume 271.3 Å³ per formula unit, formation energy -58.94 eV per formula unit

### Sc3Sb2
Space group C2 (No. 5), 10 atoms in the conventional cell
Cell: a = 5.505 Å, b = 5.286 Å, c = 8.099 Å, β = 102.54 °
Sc ×2 at 0.5000 0.6028 0.5000; neighbours 8 Sb at 2.95–3.68 Å, 6 Sc at 3.11–3.82 Å
Sc ×4 at 0.2850 0.5993 0.1116; neighbours 5 Sb at 2.92–3.07 Å, 9 Sc at 3.11–3.82 Å
Sb ×4 at 0.1541 0.5997 0.7311; neighbours 9 Sc at 2.92–3.68 Å
Volume 115.0 Å³ per formula unit, formation energy -3.81 eV per formula unit

### Ga2SbTe4Cl7
Space group P2_1/c (No. 14), 56 atoms in the conventional cell
Cell: a = 7.159 Å, b = 18.739 Å, c = 14.110 Å, β = 115.78 °
Ga ×4 at 0.5761 0.2837 0.2719; neighbours 4 Cl at 2.15–2.30 Å
Ga ×4 at 0.2462 0.1494 0.0562; neighbours 4 Cl at 2.14–2.33 Å
Sb ×4 at 0.3235 0.9808 0.5891; neighbours 4 Te at 2.82–3.12 Å
Te ×4 at 0.0083 0.9177 0.4082; neighbours 1 Te at 2.74 Å, 2 Sb at 2.83–3.06 Å
Te ×4 at 0.0614 0.9828 0.2475; neighbours 2 Te at 2.70–2.74 Å
Te ×4 at 0.0385 0.1147 0.3188; neighbours 2 Te at 2.70–2.74 Å
Te ×4 at 0.4054 0.1030 0.4966; neighbours 1 Te at 2.74 Å, 2 Sb at 2.82–3.12 Å
Cl ×4 at 0.7479 0.2708 0.1805; neighbours 1 Ga at 2.15 Å
Cl ×4 at 0.5067 0.3927 0.2934; neighbours 1 Ga at 2.15 Å
Cl ×4 at 0.6994 0.2205 0.4131; neighbours 1 Ga at 2.15 Å
Cl ×4 at 0.2486 0.2397 0.1702; neighbours 2 Ga at 2.30–2.33 Å
Cl ×4 at 0.9694 0.0926 0.0331; neighbours 1 Ga at 2.15 Å
Cl ×4 at 0.5228 0.0875 0.1390; neighbours 1 Ga at 2.15 Å
Cl ×4 at 0.2211 0.2049 0.9183; neighbours 1 Ga at 2.14 Å
Volume 426.1 Å³ per formula unit, formation energy -12.56 eV per formula unit